NaFe2Mo3O12 polymorphs (computed, ±7 meV/atom)

A) P-1, 253.1 Å³ per formula unit, relative energy 0 meV/atom
   Na: 5 O at 2.27–2.68 Å
   Fe: 6 O at 1.99–2.10 Å
   Mo: 4 O at 1.72–1.80 Å
   O: 1 Mo at 1.72–1.80 Å, 0 to 2 Fe at 1.99–2.10 Å, 0 to 1 Na at 2.27–2.68 Å
B) P1, 254.2 Å³ per formula unit, relative energy 2 meV/atom
   Na: 8 O at 2.29–2.99 Å
   Fe: 6 O at 1.97–2.20 Å
   Mo: 4 O at 1.71–1.84 Å
   O: 1 Mo at 1.71–1.84 Å, 0 to 2 Fe at 1.97–2.20 Å, 0 to 2 Na at 2.29–2.99 Å

---

Relaxed crystal structures (±0.05 eV per atom)

Na3Fe2Mo5O16
Space group P-3m1 (No. 164), 52 atoms in the conventional cell
Cell: a = 5.714 Å, c = 21.867 Å
Na ×2 at 0.3333 0.6667 0.6141; neighbours 10 O at 2.23–2.92 Å
Na ×1 at 0.0000 0.0000 0.0000; neighbours 6 O at 2.51 Å
Na ×2 at 0.6667 0.3333 0.8832; neighbours 10 O at 2.22–2.93 Å
Na ×1 at 0.0000 0.0000 0.5000; neighbours 6 O at 2.45 Å
Fe ×2 at 0.0000 0.0000 0.3522; neighbours 6 O at 1.97–2.06 Å
Fe ×2 at 0.0000 0.0000 0.8516; neighbours 6 O at 2.02–2.08 Å
Mo ×2 at 0.6667 0.3333 0.5671; neighbours 5 O at 1.73–2.46 Å
Mo ×6 at 0.0366 0.5183 0.2554; neighbours 6 O at 1.97–2.08 Å, 2 Mo at 2.54 Å
Mo ×2 at 0.6667 0.3333 0.0640; neighbours 4 O at 1.74–1.77 Å
O ×6 at 0.3156 0.1578 0.5862; neighbours 1 Mo at 1.79 Å, 1 Fe at 2.06 Å, 3 Na at 2.45–2.92 Å
O ×6 at 0.3243 0.1622 0.0881; neighbours 1 Mo at 1.77 Å, 1 Fe at 2.08 Å, 3 Na at 2.51–2.93 Å
O ×6 at 0.6593 0.8296 0.1993; neighbours 2 Mo at 1.97 Å, 1 Fe at 2.02 Å, 1 Na at 2.42 Å
O ×6 at 0.1692 0.8308 0.6950; neighbours 1 Fe at 1.97 Å, 2 Mo at 2.05 Å, 1 Na at 2.40 Å
O ×2 at 0.3333 0.6667 0.5120; neighbours 1 Mo at 1.73 Å, 1 Na at 2.23 Å
O ×2 at 0.6667 0.3333 0.2104; neighbours 3 Mo at 2.08 Å
O ×2 at 0.3333 0.6667 0.3202; neighbours 4 Mo at 2.04–2.46 Å
O ×2 at 0.3333 0.6667 0.0155; neighbours 1 Mo at 1.74 Å, 1 Na at 2.22 Å
Volume 309.1 Å³ per formula unit, formation energy -53.10 eV per formula unit

LiCu2P5O16
Space group Pc (No. 7), 48 atoms in the conventional cell
Cell: a = 4.838 Å, b = 6.518 Å, c = 18.234 Å, β = 91.20 °
Li ×2 at 0.7277 0.5912 0.5244; neighbours 6 O at 2.08–2.43 Å
Cu ×2 at 0.7479 0.1735 0.5912; neighbours 6 O at 1.93–2.00 Å
Cu ×2 at 0.2502 0.1826 0.9091; neighbours 6 O at 1.90–2.02 Å
P ×2 at 0.7316 0.4651 0.8668; neighbours 4 O at 1.49–1.58 Å
P ×2 at 0.2305 0.8685 0.5783; neighbours 4 O at 1.50–1.62 Å
P ×2 at 0.0043 0.7622 0.2504; neighbours 4 O at 1.48–1.59 Å
P ×2 at 0.7721 0.8730 0.9237; neighbours 4 O at 1.50–1.61 Å
P ×2 at 0.2669 0.5406 0.1323; neighbours 4 O at 1.50–1.57 Å
O ×2 at 0.4300 0.5648 0.3792; neighbours 1 P at 1.49 Å, 1 Cu at 1.95 Å
O ×2 at 0.8050 0.5997 0.2861; neighbours 2 P at 1.58 Å
O ×2 at 0.0699 0.0638 0.4368; neighbours 1 P at 1.51 Å, 1 Cu at 1.90 Å
O ×2 at 0.9208 0.6330 0.4235; neighbours 1 P at 1.51 Å, 1 Cu at 2.02 Å, 1 Li at 2.10 Å
O ×2 at 0.6579 0.2396 0.4900; neighbours 1 P at 1.53 Å, 1 Cu at 1.94 Å, 1 Li at 2.40 Å
O ×2 at 0.3980 0.9576 0.1097; neighbours 1 P at 1.50 Å, 1 Cu at 1.93 Å
O ×2 at 0.8480 0.1205 0.6935; neighbours 1 P at 1.48 Å, 1 Cu at 1.95 Å
O ×2 at 0.1470 0.1155 0.8084; neighbours 1 P at 1.48 Å, 1 Cu at 1.94 Å
O ×2 at 0.5658 0.4341 0.6133; neighbours 1 P at 1.50 Å, 1 Cu at 1.96 Å, 1 Li at 2.08 Å
O ×2 at 0.5919 0.9603 0.3918; neighbours 1 P at 1.50 Å, 1 Cu at 1.93 Å
O ×2 at 0.9246 0.0853 0.0669; neighbours 1 P at 1.52 Å, 1 Cu at 1.95 Å, 1 Li at 2.43 Å
O ×2 at 0.2255 0.3827 0.7130; neighbours 2 P at 1.57–1.59 Å
O ×2 at 0.3577 0.2393 0.0127; neighbours 1 P at 1.53 Å, 1 Cu at 1.98 Å, 1 Li at 2.11 Å
O ×2 at 0.2283 0.3035 0.1422; neighbours 2 P at 1.57–1.62 Å
O ×2 at 0.0555 0.3739 0.5795; neighbours 1 P at 1.50 Å, 1 Cu at 2.00 Å, 1 Li at 2.34 Å
O ×2 at 0.7845 0.2991 0.3604; neighbours 2 P at 1.56–1.61 Å
Volume 287.4 Å³ per formula unit, formation energy -48.21 eV per formula unit

In3VSe4
Space group I-43m (No. 217), 16 atoms in the conventional cell
Cell: a = 7.538 Å
V ×2 at 0.5000 0.5000 0.5000; neighbours 4 Se at 2.29 Å
In ×6 at 0.5000 0.0000 0.0000; neighbours 4 Se at 3.08 Å
Se ×8 at 0.1757 0.8243 0.8243; neighbours 1 V at 2.29 Å, 3 In at 3.08 Å
Volume 214.1 Å³ per formula unit, formation energy -3.86 eV per formula unit
Same arrangement of atoms: Tl3NbS4, Tl3TaSe4, In3TaSe4, Tl3VS4

SiO2
Space group Pmc2_1 (No. 26), 72 atoms in the conventional cell
Cell: a = 8.340 Å, b = 14.999 Å, c = 9.017 Å
Si ×4 at 0.3115 0.9526 0.4222; neighbours 4 O at 1.60–1.63 Å
Si ×4 at 0.1883 0.8949 0.7380; neighbours 4 O at 1.60–1.62 Å
Si ×4 at 0.6871 0.6090 0.2552; neighbours 4 O at 1.60–1.62 Å
Si ×4 at 0.8142 0.5390 0.5654; neighbours 4 O at 1.60–1.62 Å
Si ×4 at 0.3144 0.7161 0.6630; neighbours 4 O at 1.60 Å
Si ×4 at 0.1866 0.7750 0.3556; neighbours 4 O at 1.61 Å
O ×4 at 0.2238 0.8781 0.3194; neighbours 2 Si at 1.61–1.63 Å
O ×4 at 0.2343 0.7915 0.7662; neighbours 2 Si at 1.61 Å
O ×4 at 0.7666 0.7062 0.2248; neighbours 2 Si at 1.62 Å
O ×4 at 0.7749 0.6213 0.6759; neighbours 2 Si at 1.61 Å
O ×4 at 0.2825 0.9334 0.5956; neighbours 2 Si at 1.61 Å
O ×4 at 0.7741 0.5642 0.3964; neighbours 2 Si at 1.61 Å
O ×2 at 0.5000 0.9511 0.3884; neighbours 2 Si at 1.60 Å
O ×2 at 0.0000 0.9030 0.7070; neighbours 2 Si at 1.60 Å
O ×2 at 0.5000 0.6202 0.2896; neighbours 2 Si at 1.60 Å
O ×2 at 0.0000 0.5140 0.5801; neighbours 2 Si at 1.60 Å
O ×4 at 0.2383 0.0485 0.3816; neighbours 2 Si at 1.60 Å
O ×4 at 0.7104 0.5465 0.1124; neighbours 2 Si at 1.60 Å
O ×2 at 0.5000 0.7041 0.7056; neighbours 2 Si at 1.60 Å
O ×2 at 0.0000 0.7635 0.3989; neighbours 2 Si at 1.61 Å
O ×4 at 0.2999 0.7489 0.4936; neighbours 2 Si at 1.61 Å
Volume 47.0 Å³ per formula unit, formation energy -9.43 eV per formula unit

MgPbMnO3
Space group Cm (No. 8), 12 atoms in the conventional cell
Cell: a = 11.201 Å, b = 4.213 Å, c = 3.578 Å, β = 108.36 °
Mg ×2 at 0.9736 0.5000 0.1263; neighbours 5 O at 2.00–2.11 Å
Mn ×2 at 0.8558 0.0000 0.5112; neighbours 5 O at 2.08–2.20 Å
Pb ×2 at 0.1615 0.0000 0.9655; neighbours 4 O at 2.37–2.62 Å
O ×2 at 0.1612 0.5000 0.2688; neighbours 1 Mg at 2.00 Å, 1 Mn at 2.08 Å, 2 Pb at 2.37 Å
O ×2 at 0.8795 0.5000 0.5211; neighbours 2 Mg at 2.01–2.09 Å, 2 Mn at 2.12 Å, 1 Pb at 2.62 Å
O ×2 at 0.9681 0.0000 0.1071; neighbours 2 Mn at 2.11–2.20 Å, 2 Mg at 2.11 Å, 1 Pb at 2.37 Å
Volume 80.1 Å³ per formula unit, formation energy -11.78 eV per formula unit

HoRu2SiC
Space group Cmcm (No. 63), 20 atoms in the conventional cell
Cell: a = 3.750 Å, b = 11.064 Å, c = 7.084 Å
Ho ×4 at 0.5000 0.4535 0.7500; neighbours 4 C at 2.63 Å, 3 Si at 3.08 Å, 10 Ru at 3.15–3.48 Å, 4 Ho at 3.69–3.75 Å
Si ×4 at 0.0000 0.2318 0.7500; neighbours 6 Ru at 2.44 Å, 3 Ho at 3.08 Å
Ru ×8 at 0.5000 0.1642 0.9438; neighbours 1 C at 1.86 Å, 3 Si at 2.44 Å, 3 Ru at 2.75–2.78 Å, 5 Ho at 3.15–3.48 Å
C ×4 at 0.0000 0.5000 0.0000; neighbours 2 Ru at 1.86 Å, 4 Ho at 2.63 Å
Volume 73.5 Å³ per formula unit, formation energy -3.02 eV per formula unit